Crystal structures of MnTa2O6 (calculated, machine-learned potential, ±1.4 kcal/mol)

1) P2/c, 104.5 Å³ per formula unit, energy above the lowest 4.8 kcal/mol
   Ta: 6 O at 1.84–2.24 Å
   Mn: 6 O at 2.09–2.34 Å
   O: 1 to 3 Ta at 1.84–2.24 Å, 0 to 2 Mn at 2.09–2.34 Å

2) P4_2/mnm, 105.3 Å³ per formula unit, energy above the lowest 3.1 kcal/mol
   Ta: 6 O at 1.97–1.99 Å
   Mn: 6 O at 2.12–2.18 Å
   O: 2 Ta at 1.97–1.99 Å, 1 Mn at 2.12–2.18 Å

3) C2/c, 104.7 Å³ per formula unit, energy above the lowest 2.0 kcal/mol
   Ta: 6 O at 1.80–2.28 Å
   Mn: 6 O at 2.07–2.35 Å
   O: 1 to 3 Ta at 1.80–2.28 Å, 0 to 2 Mn at 2.07–2.35 Å

4) C2/c, 104.5 Å³ per formula unit, energy above the lowest 3.3 kcal/mol
   Ta: 6 O at 1.83–2.24 Å
   Mn: 6 O at 2.11–2.30 Å
   O: 1 to 3 Ta at 1.83–2.24 Å, 0 to 2 Mn at 2.11–2.30 Å

5) Pbcn, 103.8 Å³ per formula unit, energy above the lowest 2.2 kcal/mol
   Ta: 6 O at 1.93–2.06 Å
   Mn: 6 O at 2.05–2.31 Å
   O: 2 Ta at 1.93–2.06 Å, 1 Mn at 2.05–2.31 Å

6) Pbcn, 105.3 Å³ per formula unit, energy above the lowest 0.0 kcal/mol
   Ta: 6 O at 1.81–2.28 Å
   Mn: 6 O at 2.15–2.19 Å
   O: 1 to 3 Ta at 1.81–2.28 Å, 0 to 2 Mn at 2.15–2.19 Å